Relaxed crystal structures (calculated, machine-learned potential, ±0.03 eV per atom)

ZnCu2Ta2O8
Space group P2_1/c (No. 14), 52 atoms in the conventional cell
Cell: a = 6.530 Å, b = 8.715 Å, c = 11.524 Å, β = 91.68 °
Ta ×4 at 0.5897 0.5574 0.3614; neighbours 6 O at 1.84–2.56 Å
Ta ×4 at 0.1184 0.9205 0.6468; neighbours 4 O at 1.80–1.92 Å
Zn ×4 at 0.6179 0.8478 0.5502; neighbours 6 O at 2.04–2.21 Å
Cu ×4 at 0.2801 0.8315 0.3601; neighbours 5 O at 1.90–2.13 Å
Cu ×4 at 0.8717 0.9398 0.1004; neighbours 5 O at 1.90–2.26 Å
O ×4 at 0.5598 0.7306 0.8859; neighbours 1 Ta at 1.88 Å, 1 Cu at 1.92 Å, 1 Zn at 2.04 Å
O ×4 at 0.1511 0.9980 0.0901; neighbours 1 Ta at 1.84 Å, 2 Cu at 1.90–2.26 Å
O ×4 at 0.6909 0.4288 0.9708; neighbours 1 Ta at 1.87 Å, 1 Cu at 2.13 Å, 2 Zn at 2.14–2.21 Å
O ×4 at 0.5814 0.8955 0.0802; neighbours 2 Ta at 1.93–2.56 Å, 1 Cu at 1.94 Å, 1 Zn at 2.16 Å
O ×4 at 0.9978 0.1058 0.6568; neighbours 1 Ta at 1.80 Å, 1 Cu at 1.90 Å
O ×4 at 0.7683 0.1198 0.2006; neighbours 2 Ta at 1.92–2.48 Å, 2 Cu at 2.00–2.07 Å
O ×4 at 0.3846 0.4630 0.7962; neighbours 1 Ta at 1.84 Å, 1 Zn at 2.04 Å, 1 Cu at 2.06 Å
O ×4 at 0.9195 0.7156 0.0966; neighbours 1 Ta at 1.84 Å, 1 Cu at 1.98 Å, 1 Zn at 2.10 Å
Volume 163.9 Å³ per formula unit, formation energy -26.86 eV per formula unit

---

Zn2CuTaO6
Space group P2_1 (No. 4), 20 atoms in the conventional cell
Cell: a = 5.371 Å, b = 7.296 Å, c = 5.633 Å, β = 101.43 °
Ta ×2 at 0.5166 0.9984 0.5192; neighbours 6 O at 1.91–2.10 Å
Zn ×2 at 0.4959 0.7747 0.9957; neighbours 4 O at 1.97–2.08 Å
Zn ×2 at 0.9992 0.7760 0.4520; neighbours 5 O at 1.97–2.12 Å
Cu ×2 at 0.0097 0.0177 0.0128; neighbours 4 O at 1.80–2.04 Å
O ×2 at 0.6706 0.4634 0.8138; neighbours 1 Cu at 1.84 Å, 1 Ta at 1.96 Å, 1 Zn at 2.06 Å
O ×2 at 0.1539 0.5371 0.5525; neighbours 1 Ta at 1.91 Å, 2 Zn at 1.97–2.07 Å
O ×2 at 0.3173 0.5603 0.1209; neighbours 1 Cu at 1.80 Å, 1 Zn at 2.03 Å, 1 Ta at 2.10 Å
O ×2 at 0.3583 0.2335 0.5066; neighbours 2 Ta at 1.91–2.06 Å, 1 Zn at 2.00 Å
O ×2 at 0.7098 0.3794 0.3030; neighbours 1 Ta at 1.93 Å, 2 Zn at 1.97–2.02 Å
O ×2 at 0.8898 0.7593 0.0695; neighbours 2 Cu at 1.93–2.04 Å, 2 Zn at 2.08–2.12 Å
Volume 108.2 Å³ per formula unit, formation energy -18.39 eV per formula unit

---

Cu2Tb2O5
Space group Pna2_1 (No. 33), 36 atoms in the conventional cell
Cell: a = 10.823 Å, b = 3.529 Å, c = 12.454 Å
Tb ×4 at 0.5423 0.2222 0.2654; neighbours 6 O at 2.23–2.32 Å
Tb ×4 at 0.7079 0.2227 0.9360; neighbours 6 O at 2.23–2.32 Å
Cu ×4 at 0.7384 0.1580 0.6514; neighbours 4 O at 1.93–2.00 Å
Cu ×4 at 0.5112 0.3387 0.5495; neighbours 4 O at 1.93–1.99 Å
O ×4 at 0.8254 0.2257 0.7892; neighbours 1 Cu at 1.97 Å, 3 Tb at 2.23–2.30 Å
O ×4 at 0.5730 0.2756 0.6992; neighbours 2 Cu at 1.93–1.99 Å, 2 Tb at 2.31 Å
O ×4 at 0.5756 0.7287 0.9116; neighbours 1 Cu at 1.97 Å, 3 Tb at 2.23–2.31 Å
O ×4 at 0.6248 0.3379 0.1006; neighbours 2 Cu at 1.97 Å, 2 Tb at 2.27 Å
O ×4 at 0.6765 0.2200 0.5014; neighbours 2 Cu at 1.93–2.00 Å, 2 Tb at 2.30 Å
Volume 118.9 Å³ per formula unit, formation energy -22.53 eV per formula unit